## Crystal structures (computed, machine-learned potential, ±1.2 kcal/mol per atom)

### Na2Sn3O7
Space group Pnma (No. 62), 48 atoms in the conventional cell
Cell: a = 16.349 Å, b = 3.103 Å, c = 11.830 Å
Na ×4; neighbours 8 O at 2.47–2.75 Å
Na ×4; neighbours 7 O at 2.38–2.67 Å
Sn ×4; neighbours 6 O at 1.95–2.13 Å
Sn ×4; neighbours 6 O at 2.02–2.13 Å
Sn ×4; neighbours 6 O at 2.01–2.18 Å
O ×4; neighbours 2 Sn at 2.02 Å, 3 Na at 2.45–2.62 Å
O ×4; neighbours 3 Sn at 2.06–2.13 Å, 2 Na at 2.70 Å
O ×4; neighbours 2 Sn at 2.02 Å, 3 Na at 2.47–2.67 Å
O ×4; neighbours 3 Sn at 2.13–2.18 Å, 2 Na at 2.67 Å
O ×4; neighbours 3 Sn at 2.04–2.06 Å, 1 Na at 2.68 Å
O ×4; neighbours 2 Sn at 1.95–2.01 Å, 2 Na at 2.38 Å
O ×4; neighbours 3 Sn at 2.08–2.13 Å, 2 Na at 2.75 Å
Volume 150.0 Å³ per formula unit, formation energy -544 kcal/mol

### Na5Y2Sn2SiP5O24
Space group P1 (No. 1), 117 atoms in the conventional cell
Cell: a = 8.946 Å, b = 8.979 Å, c = 22.199 Å, α = 90.01 °, β = 90.02 °, γ = 119.76 °
Na: neighbours 6 to 8 O at 2.30–3.02 Å
Y: neighbours 6 to 7 O at 2.11–2.50 Å
Si: neighbours 4 O at 1.59–1.66 Å
Sn: neighbours 6 O at 1.95–2.16 Å
P: neighbours 4 O at 1.49–1.57 Å
O: neighbours 0 to 1 P at 1.49–1.57 Å, 0 to 2 Y at 2.11–2.50 Å, 0 to 3 Na at 2.30–3.02 Å, 0 to 1 Sn at 1.95–2.16 Å, 0 to 1 Si at 1.59–1.66 Å
Volume 516.0 Å³ per formula unit, formation energy -2455 kcal/mol

### RhBi
Space group P6_3/mmc (No. 194), 4 atoms in the conventional cell
Cell: a = 4.083 Å, c = 5.645 Å
Bi ×2; neighbours 6 Rh at 2.75 Å, 6 Bi at 3.68 Å
Rh ×2; neighbours 6 Bi at 2.75 Å, 2 Rh at 2.82 Å
Volume 40.8 Å³ per formula unit, formation energy -8 kcal/mol